Relaxed crystal structure (computed, machine-learned potential, ±0.7 kcal/mol per atom)

PbS
Space group Pma2 (No. 28), 8 atoms in the conventional cell
Cell: a = 6.752 Å, b = 5.827 Å, c = 5.970 Å
Pb ×2 at 0.7500 0.8317 0.9939; neighbours 4 S at 2.56–3.46 Å
Pb ×2 at 0.2500 0.6735 0.5392; neighbours 6 S at 2.64–3.49 Å
S ×2 at 0.5000 0.5000 0.8689; neighbours 4 Pb at 2.67–2.78 Å
S ×2 at 0.7500 0.7630 0.4178; neighbours 6 Pb at 2.56–3.49 Å
Volume 58.7 Å³ per formula unit, formation energy -14 kcal/mol